# Lowest-energy products of mixtures of solids, 0 K (calculated)

3 TiBr4 + 4 Sc ⟶ 3 Ti + 4 ScBr3   -10.64 ± 0.4 eV
CaTe + Zr: no products of lower energy found

YbCl3 + W: no products of lower energy found
Eu2O3 + Na ⟶ EuO + NaEuO2   -2 ± 3 kcal/mol
Nd2Te3 + Er ⟶ ErTe + 2 NdTe   -27 ± 5 kcal/mol